Relaxed crystal structure (computed, ±0.03 eV/atom)

NaMg3Si4O11F
Space group P1 (No. 1), 40 atoms in the conventional cell
Cell: a = 5.249 Å, b = 9.597 Å, c = 10.107 Å, α = 61.89 °, β = 83.85 °, γ = 77.31 °
Na ×1 at 0.1056 0.4486 0.0121
Na ×1 at 0.4908 0.2784 0.4593
Mg ×1 at 0.9984 0.0022 0.9969
Mg ×1 at 0.9950 0.1805 0.6407
Mg ×1 at 0.0128 0.8208 0.3554
Mg ×1 at 0.4933 0.0933 0.8173
Mg ×1 at 0.5124 0.7509 0.5124
Mg ×1 at 0.5059 0.9134 0.1722
Si ×1 at 0.2165 0.1170 0.3460
Si ×1 at 0.2025 0.4656 0.6653
Si ×1 at 0.2917 0.6333 0.1663
Si ×1 at 0.2602 0.8010 0.8255
Si ×1 at 0.7219 0.1985 0.1704
Si ×1 at 0.7055 0.3711 0.8321
Si ×1 at 0.7941 0.5380 0.3433
Si ×1 at 0.7668 0.8804 0.6560
O ×1 at 0.0749 0.5242 0.2552
O ×1 at 0.2136 0.1069 0.5049
O ×1 at 0.0264 0.7674 0.7592
O ×1 at 0.2444 0.6259 0.5170
O ×1 at 0.2170 0.8036 0.1682
O ×1 at 0.2667 0.2943 0.6667
O ×1 at 0.2976 0.6534 0.9967
O ×1 at 0.4289 0.2297 0.2340
O ×1 at 0.2069 0.9696 0.8302
O ×1 at 0.2928 0.9457 0.3417
O ×1 at 0.3999 0.4540 0.7911
O ×1 at 0.5752 0.5365 0.2383
O ×1 at 0.7378 0.3461 0.0016
O ×1 at 0.7134 0.0464 0.6640
O ×1 at 0.7911 0.0284 0.1688
O ×1 at 0.5219 0.7793 0.7298
O ×1 at 0.7265 0.7123 0.3431
O ×1 at 0.7803 0.2005 0.8314
O ×1 at 0.7939 0.3892 0.5015
O ×1 at 0.9376 0.2181 0.2594
O ×1 at 0.7841 0.8795 0.4977
O ×1 at 0.8994 0.4932 0.7285
F ×1 at 0.2913 0.1047 0.0011
F ×1 at 0.7051 0.8979 0.9988
Volume 219.1 Å³ per formula unit, formation energy -3.216 eV/atom